Crystal structures (computed, ±0.05 eV/atom)

### Na2YHC2O7
Space group C2/c (No. 15), 104 atoms in the conventional cell
Cell: a = 17.413 Å, b = 6.083 Å, c = 11.230 Å, β = 96.14 °
Na ×8; neighbours 6 O at 2.25–2.52 Å
Na ×8; neighbours 7 O at 2.35–2.83 Å
Y ×8; neighbours 8 O at 2.25–2.43 Å
H ×8; neighbours 1 O at 0.97 Å
C ×8; neighbours 3 O at 1.27–1.30 Å
C ×8; neighbours 3 O at 1.26–1.31 Å
O ×8; neighbours 1 C at 1.30 Å, 2 Y at 2.39–2.41 Å, 1 Na at 2.52 Å
O ×8; neighbours 1 C at 1.28 Å, 2 Na at 2.36–2.68 Å, 1 Y at 2.43 Å
O ×8; neighbours 1 C at 1.30 Å, 2 Na at 2.35–2.55 Å, 1 Y at 2.40 Å
O ×8; neighbours 1 C at 1.27 Å, 1 Y at 2.26 Å, 2 Na at 2.45–2.73 Å
O ×8; neighbours 1 C at 1.26 Å, 3 Na at 2.25–2.56 Å
O ×8; neighbours 1 C at 1.31 Å, 1 Y at 2.35 Å, 2 Na at 2.44–2.83 Å
O ×8; neighbours 1 H at 0.97 Å, 2 Y at 2.25–2.30 Å, 1 Na at 2.43 Å
Volume 147.8 Å³ per formula unit, formation energy -2.235 eV/atom

### Li2CdGeS4
Space group Pmn2_1 (No. 31), 16 atoms in the conventional cell
Cell: a = 7.700 Å, b = 6.797 Å, c = 6.348 Å
Li ×4; neighbours 4 S at 2.37–2.42 Å
Cd ×2; neighbours 4 S at 2.51–2.55 Å
Ge ×2; neighbours 4 S at 2.21 Å
S ×2; neighbours 1 Ge at 2.21 Å, 2 Li at 2.40 Å, 1 Cd at 2.54 Å
S ×4; neighbours 1 Ge at 2.21 Å, 2 Li at 2.41 Å, 1 Cd at 2.55 Å
S ×2; neighbours 1 Ge at 2.21 Å, 2 Li at 2.37 Å, 1 Cd at 2.51 Å
Volume 166.1 Å³ per formula unit, formation energy -1.031 eV/atom

### RbGa3
Space group I-4m2 (No. 119), 24 atoms in the conventional cell
Cell: a = 6.283 Å, c = 14.919 Å
Rb ×2; neighbours 12 Ga at 3.57–3.73 Å, 4 Rb at 3.68 Å
Rb ×4; neighbours 3 Rb at 3.65–3.68 Å, 16 Ga at 3.68–4.06 Å
Ga ×2; neighbours 4 Ga at 2.51 Å, 4 Rb at 3.68 Å
Ga ×8; neighbours 6 Ga at 2.60–2.80 Å, 5 Rb at 3.57–4.06 Å
Ga ×8; neighbours 5 Ga at 2.43–2.80 Å, 5 Rb at 3.70–3.73 Å
Volume 98.2 Å³ per formula unit, formation energy -0.196 eV/atom